## Crystal structures (computed, ±0.9 kcal/mol per atom)

CsKO3
Space group Pm-3m (No. 221), 5 atoms in the conventional cell
Cell: a = 4.411 Å
Cs ×1 at 0.0000 0.0000 0.0000; neighbours 6 O at 2.21 Å
K ×1 at 0.5000 0.5000 0.5000; neighbours 12 O at 3.12 Å
O ×3 at 0.0000 0.0000 0.5000; neighbours 2 Cs at 2.21 Å, 4 K at 3.12 Å
Volume 85.8 Å³ per formula unit, formation energy -5 kcal/mol

---

CsKPt6S6O28
Space group R-3 (No. 148), 252 atoms in the conventional cell
Cell: a = 11.917 Å, c = 27.393 Å
Cs ×6 at 0.6667 0.3333 0.9188; neighbours 15 O at 3.06–3.99 Å
K ×6 at 0.6667 0.3333 0.1276; neighbours 13 O at 2.76–3.22 Å
Pt ×18 at 0.2827 0.1664 0.9671; neighbours 5 O at 1.98–2.14 Å, 1 Pt at 2.51 Å
Pt ×18 at 0.2666 0.7897 0.7522; neighbours 5 O at 1.99–2.13 Å, 1 Pt at 2.51 Å
S ×18 at 0.4439 0.1012 0.0457; neighbours 4 O at 1.42–1.51 Å
S ×18 at 0.5144 0.9676 0.8082; neighbours 4 O at 1.41–1.52 Å
O ×18 at 0.5624 0.4296 0.0608; neighbours 1 S at 1.42 Å, 1 K at 2.76 Å
O ×18 at 0.1133 0.4812 0.8114; neighbours 1 S at 1.52 Å, 1 Pt at 2.01 Å, 1 K at 2.96 Å
O ×18 at 0.2102 0.9788 0.8602; neighbours 1 S at 1.48 Å, 1 Pt at 2.13 Å, 1 K at 3.20 Å
O ×18 at 0.7956 0.8210 0.9705; neighbours 3 Pt at 1.98 Å
O ×18 at 0.5642 0.0550 0.8479; neighbours 1 S at 1.41 Å, 2 Cs at 3.49–3.99 Å
O ×18 at 0.5459 0.0406 0.7603; neighbours 1 S at 1.51 Å, 1 Pt at 2.01 Å, 1 Cs at 3.06 Å
O ×18 at 0.9570 0.5978 0.9621; neighbours 1 S at 1.51 Å, 1 Pt at 2.01 Å, 1 Cs at 3.52 Å
O ×18 at 0.3815 0.1396 0.0854; neighbours 1 S at 1.51 Å, 1 Pt at 2.00 Å, 1 K at 3.22 Å
O ×18 at 0.5017 0.3889 0.6666; neighbours 1 S at 1.48 Å, 1 Pt at 2.14 Å, 1 Cs at 3.25 Å
O ×6 at 0.6667 0.3333 0.4263; neighbours 3 Pt at 2.00 Å, 1 K at 3.09 Å
Volume 561.5 Å³ per formula unit, formation energy -1201 kcal/mol

---

CsK5Ru2O9
Space group Pnma (No. 62), 68 atoms in the conventional cell
Cell: a = 16.946 Å, b = 8.152 Å, c = 9.021 Å
Cs ×4 at 0.7721 0.2500 0.7580; neighbours 8 O at 2.93–3.98 Å
K ×8 at 0.8965 0.9875 0.0229; neighbours 8 O at 2.67–3.52 Å
K ×8 at 0.6009 0.9960 0.9643; neighbours 7 O at 2.65–3.38 Å
K ×4 at 0.4778 0.7500 0.7468; neighbours 6 O at 2.61–2.91 Å
Ru ×4 at 0.5081 0.7500 0.2482; neighbours 5 O at 1.80–1.93 Å
Ru ×4 at 0.2544 0.2500 0.2999; neighbours 4 O at 1.76–1.79 Å
O ×8 at 0.4380 0.4408 0.7550; neighbours 1 Ru at 1.80 Å, 5 K at 2.61–3.52 Å, 1 Cs at 3.22 Å
O ×4 at 0.4895 0.2500 0.5380; neighbours 1 Ru at 1.93 Å, 5 K at 2.63–2.74 Å
O ×4 at 0.3545 0.2500 0.2380; neighbours 1 Ru at 1.79 Å, 5 K at 2.82–3.12 Å
O ×8 at 0.7438 0.4240 0.0818; neighbours 1 Ru at 1.78 Å, 2 K at 2.72–2.74 Å, 2 Cs at 3.11–3.28 Å
O ×4 at 0.5032 0.7500 0.0342; neighbours 1 Ru at 1.93 Å, 5 K at 2.63–2.72 Å
O ×4 at 0.4006 0.7500 0.2534; neighbours 1 Ru at 1.82 Å, 4 K at 2.80–2.85 Å, 1 Cs at 2.93 Å
O ×4 at 0.3136 0.7500 0.6527; neighbours 1 Ru at 1.76 Å, 3 K at 2.87–2.91 Å, 1 Cs at 3.98 Å
Volume 311.6 Å³ per formula unit, formation energy -562 kcal/mol

---

Cs2KU2Si4O14
Space group P2/m (No. 10), 23 atoms in the conventional cell
Cell: a = 7.192 Å, b = 7.614 Å, c = 7.228 Å, β = 108.15 °
Cs ×2 at 0.2828 0.0000 0.7148; neighbours 16 O at 3.24–3.97 Å
K ×1 at 0.5000 0.5000 0.5000; neighbours 10 O at 2.89 Å
U ×1 at 0.5000 0.5000 0.0000; neighbours 6 O at 2.23 Å
U ×1 at 0.0000 0.5000 0.5000; neighbours 6 O at 2.00–2.23 Å
Si ×4 at 0.8090 0.2043 0.8085; neighbours 4 O at 1.61–1.64 Å
O ×2 at 0.2389 0.5000 0.7332; neighbours 2 U at 2.00–2.23 Å, 1 K at 2.89 Å, 2 Cs at 3.83 Å
O ×2 at 0.0000 0.7993 0.0000; neighbours 2 Si at 1.62 Å, 2 Cs at 3.65 Å
O ×4 at 0.6255 0.7072 0.8541; neighbours 1 Si at 1.61 Å, 1 U at 2.24 Å, 1 K at 2.90 Å, 2 Cs at 3.24–3.72 Å
O ×4 at 0.8554 0.2938 0.6265; neighbours 1 Si at 1.61 Å, 1 U at 2.23 Å, 1 K at 2.89 Å, 2 Cs at 3.25–3.69 Å
O ×2 at 0.2505 0.0000 0.2529; neighbours 2 Si at 1.64 Å, 4 Cs at 3.27–3.97 Å
Volume 376.1 Å³ per formula unit, formation energy -1686 kcal/mol